Relaxed crystal structures (computed, from a machine-learned potential, ±0.05 eV/atom)

### Nd3Y
Space group P6_3/mmc (No. 194), 8 atoms in the conventional cell
Cell: a = 7.288 Å, c = 5.819 Å
Nd ×6; neighbours 4 Y at 3.59–3.64 Å, 8 Nd at 3.59–3.65 Å
Y ×2; neighbours 12 Nd at 3.59–3.64 Å
Volume 133.8 Å³ per formula unit, formation energy 0.033 eV/atom

### Li2FeSi4O10
Space group P2_12_12_1 (No. 19), 68 atoms in the conventional cell
Cell: a = 6.816 Å, b = 9.389 Å, c = 14.193 Å
Li ×4; neighbours 3 O at 1.89–1.99 Å
Li ×4; neighbours 4 O at 1.86–2.14 Å
Fe ×4; neighbours 4 O at 1.95–2.10 Å
Si ×4; neighbours 4 O at 1.59–1.64 Å
Si ×4; neighbours 4 O at 1.60–1.62 Å
Si ×4; neighbours 4 O at 1.59–1.64 Å
Si ×4; neighbours 4 O at 1.58–1.65 Å
O ×4; neighbours 2 Si at 1.62 Å
O ×4; neighbours 2 Si at 1.63 Å
O ×4; neighbours 1 Si at 1.60 Å, 2 Li at 1.96–1.98 Å, 1 Fe at 2.10 Å
O ×4; neighbours 2 Si at 1.64 Å, 1 Li at 2.03 Å
O ×4; neighbours 2 Si at 1.60–1.61 Å
O ×4; neighbours 2 Si at 1.64 Å, 1 Li at 2.14 Å
O ×4; neighbours 1 Si at 1.58 Å, 1 Fe at 1.95 Å, 1 Li at 1.99 Å
O ×4; neighbours 1 Si at 1.59 Å, 1 Li at 1.86 Å, 1 Fe at 1.98 Å
O ×4; neighbours 2 Si at 1.60 Å
O ×4; neighbours 1 Si at 1.59 Å, 1 Li at 1.89 Å, 1 Fe at 2.05 Å
Volume 227.1 Å³ per formula unit, formation energy -2.815 eV/atom